# Relaxed crystal structures (calculated, ±0.05 eV per atom)

MgLa3
Space group Pm-3m (No. 221), 4 atoms in the conventional cell
Cell: a = 5.122 Å
La ×3 at 0.5000 0.5000 0.0000; neighbours 14 La at 3.62–5.12 Å, 4 Mg at 3.62 Å
Mg ×1 at 0.0000 0.0000 0.0000; neighbours 12 La at 3.62 Å
Volume 134.4 Å³ per formula unit, formation energy -0.09 eV per formula unit
Same arrangement of atoms: HoTh3, La3Ag, Hf3Pt, LiPm3

Mg6CoB
Space group Pm (No. 6), 16 atoms in the conventional cell
Cell: a = 7.997 Å, b = 3.119 Å, c = 11.705 Å, β = 95.88 °
Mg ×1 at 0.3994 0.0000 0.6792; neighbours 12 Mg at 3.09–3.36 Å
Mg ×1 at 0.0282 0.0000 0.5543; neighbours 1 B at 2.62 Å, 11 Mg at 3.07–3.24 Å
Mg ×1 at 0.3311 0.5000 0.4475; neighbours 2 Co at 2.71 Å, 10 Mg at 3.04–3.24 Å
Mg ×1 at 0.8348 0.5000 0.3524; neighbours 2 B at 2.38 Å, 2 Co at 2.62 Å, 9 Mg at 2.93–3.39 Å
Mg ×1 at 0.0971 0.5000 0.7797; neighbours 2 B at 2.48 Å, 2 Co at 2.62 Å, 8 Mg at 2.91–3.46 Å
Mg ×1 at 0.7805 0.5000 0.0842; neighbours 2 B at 2.55 Å, 10 Mg at 2.94–3.49 Å, 2 Co at 2.97 Å
Mg ×1 at 0.4379 0.0000 0.9681; neighbours 11 Mg at 3.06–3.36 Å
Mg ×1 at 0.1113 0.0000 0.2512; neighbours 12 Mg at 3.04–3.49 Å
Mg ×1 at 0.6771 0.5000 0.8267; neighbours 2 B at 2.46 Å, 2 Co at 2.56 Å, 9 Mg at 2.96–3.46 Å
Mg ×1 at 0.1309 0.5000 0.0299; neighbours 2 Co at 2.67 Å, 9 Mg at 2.91–3.12 Å
Mg ×1 at 0.4449 0.5000 0.2076; neighbours 2 B at 2.40 Å, 2 Co at 2.66 Å, 10 Mg at 3.04–3.39 Å
Mg ×1 at 0.6979 0.5000 0.5756; neighbours 2 B at 2.66 Å, 2 Co at 2.88 Å, 9 Mg at 2.93–3.19 Å
Co ×1 at 0.9183 0.0000 0.8991; neighbours 1 B at 1.94 Å, 8 Mg at 2.56–2.97 Å, 2 Co at 3.12 Å
Co ×1 at 0.5776 0.0000 0.3776; neighbours 1 B at 1.93 Å, 8 Mg at 2.62–2.88 Å, 2 Co at 3.12 Å
B ×1 at 0.6735 0.0000 0.2327; neighbours 1 Co at 1.93 Å, 6 Mg at 2.38–2.55 Å
B ×1 at 0.8593 0.0000 0.7342; neighbours 1 Co at 1.94 Å, 7 Mg at 2.46–2.66 Å
Volume 145.2 Å³ per formula unit, formation energy 1.25 eV per formula unit